Crystal structures of Pb5HfTi4O15 (computed, from a machine-learned potential, ±16 kJ/mol)

a) Cm, 320.7 Å³ per formula unit, energy above the lowest 0.0 kJ/mol; a = 10.003 Å, b = 5.556 Å, c = 11.859 Å, β = 103.3 °
   Hf: 6 O at 1.94–2.34 Å
   Ti: 6 O at 1.75–2.42 Å
   Pb: 8 O at 2.45–2.97 Å
   O: 1 to 2 Ti at 1.75–2.42 Å, 0 to 1 Hf at 1.94–2.34 Å, 2 to 4 Pb at 2.45–2.97 Å

b) Pmm2, 323.9 Å³ per formula unit, energy above the lowest 1.7 kJ/mol; a = 3.939 Å, b = 19.537 Å, c = 4.210 Å
   Hf: 6 O at 1.96–2.25 Å
   Ti: 6 O at 1.75–2.46 Å
   Pb: 8 O at 2.46–2.88 Å
   O: 0 to 2 Hf at 1.96–2.25 Å, 2 to 4 Pb at 2.46–2.88 Å, 0 to 2 Ti at 1.75–2.46 Å

* * *

Crystal structures of PbHfO3 (±0.8 kcal/mol)

1) Pm-3m, 69.7 Å³ per formula unit, energy above the lowest 6.3 kcal/mol
   Hf: 6 O at 2.06 Å
   Pb: 12 O at 2.91 Å
   O: 2 Hf at 2.06 Å, 4 Pb at 2.91 Å
2) Pnma, 68.6 Å³ per formula unit, energy above the lowest 1.1 kcal/mol
   Hf: 6 O at 2.08 Å
   Pb: 9 O at 2.50–3.01 Å
   O: 2 Hf at 2.08 Å, 3 Pb at 2.54–3.01 Å
   O: 2 Hf at 2.08 Å, 3 Pb at 2.50–2.93 Å
3) Pbam, 69.7 Å³ per formula unit, energy above the lowest 0.0 kcal/mol
   Hf: 6 O at 2.03–2.17 Å
   Pb: 8 O at 2.49–2.95 Å
   Pb: 6 O at 2.40–3.03 Å
   O: 2 Hf at 2.03 Å, 2 Pb at 2.95 Å
   O: 2 Hf at 2.08 Å, 2 Pb at 2.50–2.63 Å
   O: 2 Hf at 2.09 Å, 2 Pb at 2.40–2.66 Å
   O: 2 Hf at 2.04–2.17 Å, 3 Pb at 2.42–3.03 Å
   O: 2 Hf at 2.13 Å, 2 Pb at 2.49 Å